Relaxed crystal structures (computed, from a machine-learned potential, ±0.05 eV per atom)

MnC2O6
Space group Fddd (No. 70), 72 atoms in the conventional cell, origin choice 2
Cell: a = 5.156 Å, b = 8.670 Å, c = 17.607 Å
Mn ×8 at 0.8750 0.8750 0.3750; neighbours 6 O at 1.66–1.97 Å
C ×16 at 0.3750 0.8750 0.3319; neighbours 2 O at 1.25 Å, 1 C at 1.52 Å
O ×32 at 0.1577 0.8744 0.3000; neighbours 1 C at 1.25 Å, 1 Mn at 1.97 Å
O ×16 at 0.8750 0.6839 0.3750; neighbours 1 Mn at 1.66 Å
Volume 98.4 Å³ per formula unit, formation energy −8.84 eV per formula unit

MnCPO4
Space group Pna2_1 (No. 33), 28 atoms in the conventional cell
Cell: a = 9.223 Å, b = 5.445 Å, c = 8.603 Å
Mn ×4 at 0.2386 0.1252 0.1863; neighbours 4 O at 1.97–2.16 Å
P ×4 at 0.0330 0.9752 0.9056; neighbours 3 O at 1.50 Å, 1 C at 1.89 Å
C ×4 at 0.9970 0.2855 0.5466; neighbours 1 O at 1.19 Å, 1 P at 1.89 Å
O ×4 at 0.1280 0.8637 0.7822; neighbours 1 P at 1.50 Å, 1 Mn at 1.97 Å
O ×4 at 0.1152 0.9524 0.3472; neighbours 1 P at 1.51 Å, 1 Mn at 2.02 Å
O ×4 at 0.1115 0.3680 0.5817; neighbours 1 C at 1.19 Å, 1 Mn at 2.16 Å
O ×4 at 0.1054 0.1681 0.0037; neighbours 1 P at 1.50 Å, 1 Mn at 2.01 Å
Volume 108.0 Å³ per formula unit, formation energy −10.75 eV per formula unit

MnCPO4
Space group P2_1/m (No. 11), 28 atoms in the conventional cell
Cell: a = 5.118 Å, b = 5.761 Å, c = 15.815 Å, β = 90.12 °
Mn ×2 at 0.4683 0.2500 0.7489; neighbours 5 O at 2.04–2.26 Å
Mn ×2 at 0.9683 0.7500 0.7512; neighbours 5 O at 2.04–2.26 Å
P ×2 at 0.5140 0.7500 0.6485; neighbours 3 O at 1.51–1.56 Å
P ×2 at 0.0154 0.2500 0.8516; neighbours 3 O at 1.51–1.56 Å
C ×2 at 0.9896 0.2500 0.5589; neighbours 1 O at 1.13 Å
C ×2 at 0.4928 0.7500 0.9413; neighbours 1 O at 1.13 Å
O ×4 at 0.6455 0.9621 0.6921; neighbours 1 P at 1.56 Å, 2 Mn at 2.09–2.26 Å
O ×4 at 0.1463 0.4621 0.8081; neighbours 1 P at 1.56 Å, 2 Mn at 2.09–2.26 Å
O ×2 at 0.1593 0.2500 0.6048; neighbours 1 C at 1.13 Å
O ×2 at 0.6614 0.7500 0.8952; neighbours 1 C at 1.13 Å
O ×2 at 0.2199 0.7500 0.6515; neighbours 1 P at 1.51 Å, 1 Mn at 2.04 Å
O ×2 at 0.7212 0.2500 0.8486; neighbours 1 P at 1.51 Å, 1 Mn at 2.04 Å
Volume 116.6 Å³ per formula unit, formation energy −10.91 eV per formula unit

MnReC10O10
Space group C2 (No. 5), 88 atoms in the conventional cell
Cell: a = 17.328 Å, b = 6.827 Å, c = 14.251 Å, β = 126.67 °
Mn ×4 at 0.0966 0.7600 0.5298; neighbours 5 C at 1.82–1.86 Å, 1 Mn at 2.92 Å
Re ×4 at 0.4027 0.2395 0.9793; neighbours 5 C at 1.94–2.00 Å, 1 Re at 3.06 Å
C ×4 at 0.2115 0.7527 0.5523; neighbours 1 O at 1.14 Å, 1 Mn at 1.82 Å
C ×4 at 0.2852 0.2545 0.9673; neighbours 1 O at 1.15 Å, 1 Re at 1.94 Å
C ×4 at 0.5334 0.3791 0.3848; neighbours 1 O at 1.14 Å, 1 Mn at 1.85 Å
C ×4 at 0.4796 0.1123 0.1365; neighbours 1 O at 1.14 Å, 1 Re at 2.00 Å
C ×4 at 0.5626 0.0121 0.4624; neighbours 1 O at 1.14 Å, 1 Mn at 1.86 Å
C ×4 at 0.4461 0.5045 0.0537; neighbours 1 O at 1.14 Å, 1 Re at 2.00 Å
C ×4 at 0.1375 0.6483 0.6711; neighbours 1 O at 1.14 Å, 1 Mn at 1.85 Å
C ×4 at 0.3482 0.3558 0.8229; neighbours 1 O at 1.14 Å, 1 Re at 1.99 Å
C ×4 at 0.1226 0.0012 0.6022; neighbours 1 O at 1.14 Å, 1 Mn at 1.85 Å
C ×4 at 0.3678 0.9794 0.9003; neighbours 1 O at 1.14 Å, 1 Re at 1.99 Å
O ×4 at 0.4954 0.4527 0.2955; neighbours 1 C at 1.14 Å
O ×4 at 0.5264 0.0408 0.2266; neighbours 1 C at 1.14 Å
O ×4 at 0.2824 0.7494 0.5631; neighbours 1 C at 1.14 Å
O ×4 at 0.7170 0.7645 0.9628; neighbours 1 C at 1.15 Å
O ×4 at 0.1622 0.5831 0.7589; neighbours 1 C at 1.14 Å
O ×4 at 0.3196 0.4156 0.7326; neighbours 1 C at 1.14 Å
O ×4 at 0.1437 0.1455 0.6525; neighbours 1 C at 1.14 Å
O ×4 at 0.3445 0.8348 0.8501; neighbours 1 C at 1.14 Å
O ×4 at 0.5431 0.8580 0.4242; neighbours 1 C at 1.14 Å
O ×4 at 0.4723 0.6558 0.0948; neighbours 1 C at 1.14 Å
Volume 338.1 Å³ per formula unit, formation energy −17.56 eV per formula unit

MnCSO7
Space group P2_1/m (No. 11), 20 atoms in the conventional cell
Cell: a = 4.982 Å, b = 6.094 Å, c = 7.883 Å, β = 96.17 °
Mn ×2 at 0.7911 0.2500 0.6890; neighbours 6 O at 1.84–1.98 Å, 1 C at 2.32 Å
C ×2 at 0.7092 0.2500 0.9735; neighbours 3 O at 1.19–1.35 Å, 1 Mn at 2.32 Å
S ×2 at 0.7359 0.7500 0.5836; neighbours 4 O at 1.45–1.47 Å
O ×2 at 0.3367 0.7500 0.8813; neighbours 1 C at 1.19 Å
O ×2 at 0.9500 0.2500 0.9122; neighbours 1 C at 1.34 Å, 1 Mn at 1.85 Å
O ×2 at 0.5271 0.2500 0.8346; neighbours 1 C at 1.35 Å, 1 Mn at 1.84 Å
O ×4 at 0.8089 0.9389 0.6947; neighbours 1 S at 1.47 Å, 1 Mn at 1.90 Å
O ×2 at 0.1186 0.2500 0.5668; neighbours 1 S at 1.45 Å, 1 Mn at 1.98 Å
O ×2 at 0.4442 0.7500 0.5283; neighbours 1 S at 1.47 Å, 1 Mn at 1.97 Å
Volume 119.0 Å³ per formula unit, formation energy −14.42 eV per formula unit

Pr12Mn5C15
Space group P-62m (No. 189), 32 atoms in the conventional cell
Cell: a = 10.717 Å, c = 5.270 Å
Pr ×3 at 0.7942 0.0000 0.5000; neighbours 4 C at 2.63 Å, 4 Mn at 3.29 Å, 9 Pr at 3.59–3.97 Å
Pr ×6 at 0.2713 0.4585 0.0000; neighbours 6 C at 2.48–2.85 Å, 4 Mn at 3.12–4.41 Å, 10 Pr at 3.44–5.04 Å
Pr ×3 at 0.4236 0.0000 0.5000; neighbours 8 C at 2.65–2.86 Å, 4 Mn at 3.20–3.94 Å, 11 Pr at 3.80–3.97 Å
Mn ×3 at 0.1504 0.0000 0.0000; neighbours 3 C at 1.83–1.93 Å, 2 Mn at 2.79 Å, 10 Pr at 3.12–4.41 Å
Mn ×2 at 0.3333 0.6667 0.5000; neighbours 3 C at 1.79 Å, 9 Pr at 3.20–3.30 Å
C ×3 at 0.3209 0.0000 0.0000; neighbours 1 C at 1.35 Å, 1 Mn at 1.83 Å, 4 Pr at 2.52–2.86 Å
C ×3 at 0.8006 0.0000 0.0000; neighbours 2 Mn at 1.93 Å, 4 Pr at 2.48–2.64 Å
C ×3 at 0.4465 0.0000 0.0000; neighbours 1 C at 1.35 Å, 6 Pr at 2.65–2.85 Å
C ×6 at 0.2866 0.4811 0.5000; neighbours 1 Mn at 1.79 Å, 5 Pr at 2.63–2.81 Å
Volume 524.2 Å³ per formula unit, formation energy −10.59 eV per formula unit

MnTa6C3S6
Space group C2/m (No. 12), 32 atoms in the conventional cell
Cell: a = 5.711 Å, b = 9.892 Å, c = 9.000 Å, β = 102.22 °
Ta ×4 at 0.1237 0.0000 0.8718; neighbours 3 C at 2.21 Å, 3 S at 2.54 Å
Ta ×8 at 0.1233 0.3334 0.8699; neighbours 3 C at 2.22 Å, 3 S at 2.50 Å
Mn ×2 at 0.5000 0.5000 0.5000; neighbours 6 S at 2.52 Å
C ×4 at 0.0000 0.1675 0.0000; neighbours 6 Ta at 2.22 Å
C ×2 at 0.0000 0.5000 0.0000; neighbours 6 Ta at 2.21 Å
S ×4 at 0.7766 0.5000 0.3160; neighbours 3 Ta at 2.50–2.54 Å, 1 Mn at 2.52 Å
S ×8 at 0.2697 0.3311 0.3157; neighbours 3 Ta at 2.50–2.54 Å, 1 Mn at 2.52 Å
Volume 248.5 Å³ per formula unit, formation energy −17.25 eV per formula unit

Sc2MnC
Space group Fm-3m (No. 225), 16 atoms in the conventional cell
Cell: a = 6.017 Å
Sc ×8 at 0.2500 0.2500 0.2500; neighbours 4 C at 2.61 Å, 4 Mn at 2.61 Å, 6 Sc at 3.01 Å
Mn ×4 at 0.0000 0.0000 0.0000; neighbours 8 Sc at 2.61 Å
C ×4 at 0.5000 0.0000 0.0000; neighbours 8 Sc at 2.61 Å
Volume 54.5 Å³ per formula unit, formation energy 2.23 eV per formula unit
Same arrangement of atoms: Eu2AgAu, Ca2HgGe, Ca2CdIn, Sr2AuAs